Relaxed crystal structures (calculated, machine-learned potential, ±0.05 eV/atom)

### DyAl
Space group Pm-3m (No. 221), 2 atoms in the conventional cell
Cell: a = 3.557 Å
Dy ×1 at 0.0000 0.0000 0.0000; neighbours 8 Al at 3.08 Å, 6 Dy at 3.56 Å
Al ×1 at 0.5000 0.5000 0.5000; neighbours 8 Dy at 3.08 Å
Volume 45.0 Å³ per formula unit, formation energy −0.473 eV/atom

### DyAl
Space group Pbcm (No. 57), 16 atoms in the conventional cell
Cell: a = 5.811 Å, b = 11.355 Å, c = 5.566 Å
Dy ×4 at 0.6040 0.8316 0.7500; neighbours 8 Al at 3.03–3.50 Å, 7 Dy at 3.33–3.84 Å
Dy ×4 at 0.8418 0.5157 0.7500; neighbours 8 Al at 3.04–3.36 Å, 7 Dy at 3.33–3.84 Å
Al ×4 at 0.9255 0.2500 0.0000; neighbours 4 Al at 2.72–2.78 Å, 8 Dy at 3.20–3.50 Å
Al ×4 at 0.3437 0.5974 0.7500; neighbours 2 Al at 2.72 Å, 8 Dy at 3.03–3.27 Å
Volume 45.9 Å³ per formula unit, formation energy −0.483 eV/atom

### Dy2Al17
Space group P6_3/mmc (No. 194), 38 atoms in the conventional cell
Cell: a = 9.335 Å, c = 8.999 Å
Dy ×2 at 0.0000 0.0000 0.7500; neighbours 18 Al at 3.24–3.62 Å, 2 Dy at 4.50 Å
Dy ×2 at 0.6667 0.3333 0.2500; neighbours 20 Al at 3.17–3.51 Å
Al ×4 at 0.6667 0.3333 0.8973; neighbours 7 Al at 2.65–2.97 Å, 1 Dy at 3.17 Å
Al ×6 at 0.5000 0.0000 0.0000; neighbours 10 Al at 2.69–2.85 Å, 2 Dy at 3.51 Å
Al ×12 at 0.3637 0.0358 0.7500; neighbours 8 Al at 2.69–2.88 Å, 2 Dy at 3.24–3.31 Å
Al ×12 at 0.8362 0.6724 0.0236; neighbours 9 Al at 2.68–2.97 Å, 3 Dy at 3.34–3.62 Å
Volume 339.6 Å³ per formula unit, formation energy −0.116 eV/atom

### Dy2Al
Space group Pnma (No. 62), 12 atoms in the conventional cell
Cell: a = 6.521 Å, b = 5.082 Å, c = 9.241 Å
Dy ×4 at 0.3026 0.2500 0.4239; neighbours 5 Al at 3.02–3.40 Å, 10 Dy at 3.39–4.58 Å
Dy ×4 at 0.4811 0.2500 0.7855; neighbours 5 Al at 3.16–3.53 Å, 10 Dy at 3.33–4.72 Å
Al ×4 at 0.7820 0.2500 0.4030; neighbours 10 Dy at 3.02–3.53 Å
Volume 76.6 Å³ per formula unit, formation energy −0.348 eV/atom

### DyAl2
Space group Fd-3m (No. 227), 24 atoms in the conventional cell, origin choice 2
Cell: a = 7.810 Å
Dy ×8 at 0.3750 0.3750 0.3750; neighbours 12 Al at 3.24 Å, 4 Dy at 3.38 Å
Al ×16 at 0.0000 0.5000 0.5000; neighbours 6 Al at 2.76 Å, 6 Dy at 3.24 Å
Volume 59.5 Å³ per formula unit, formation energy −0.579 eV/atom

### DyErAl4
Space group F-43m (No. 216), 24 atoms in the conventional cell
Cell: a = 7.790 Å
Dy ×4 at 0.5000 0.5000 0.5000; neighbours 12 Al at 3.23 Å, 4 Er at 3.37 Å
Er ×4 at 0.7500 0.2500 0.2500; neighbours 12 Al at 3.23 Å, 4 Dy at 3.37 Å
Al ×16 at 0.1250 0.6250 0.6250; neighbours 6 Al at 2.75 Å, 3 Er at 3.23 Å, 3 Dy at 3.23 Å
Volume 118.2 Å³ per formula unit, formation energy −0.572 eV/atom

* * *

Relaxed crystal structures (±5 kJ/mol per atom)

### DyErAl2
Space group Fm-3m (No. 225), 16 atoms in the conventional cell
Cell: a = 7.084 Å
Dy ×4 at 0.0000 0.0000 0.0000
Er ×4 at 0.0000 0.5000 0.0000
Al ×8 at 0.2500 0.2500 0.2500
Volume 88.9 Å³ per formula unit, formation energy -182 kJ/mol
Same arrangement of atoms: YbCeAu2, NaSmAu2, Li2AgCd, NdTmTl2

---

### DyFeAl
Space group Amm2 (No. 38), 24 atoms in the conventional cell
Cell: a = 8.715 Å, b = 5.379 Å, c = 9.192 Å
Dy ×4 at 0.1951 0.0000 0.6660
Dy ×4 at 0.3232 0.0000 0.3312
Al ×4 at 0.2627 0.0000 0.0045
Al ×4 at 0.0000 0.2463 0.4120
Fe ×2 at 0.0000 0.0000 0.1656
Fe ×4 at 0.5000 0.7641 0.5885
Fe ×2 at 0.5000 0.0000 0.8299
Volume 53.9 Å³ per formula unit, formation energy -91 kJ/mol

---

### DyFe4Al8
Space group I4/mmm (No. 139), 26 atoms in the conventional cell
Cell: a = 8.695 Å, c = 5.016 Å
Dy ×2 at 0.0000 0.0000 0.0000
Al ×8 at 0.1594 0.5000 0.5000
Al ×8 at 0.7213 0.5000 0.0000
Fe ×8 at 0.7500 0.7500 0.2500
Volume 189.6 Å³ per formula unit, formation energy -493 kJ/mol
Same arrangement of atoms: EuAg4In8, SmCu4Al8, EuCu4Al8, ErMn4Al8

---

### Dy2FeAl3
Space group R-3m (No. 166), 18 atoms in the conventional cell
Cell: a = 5.489 Å, c = 13.102 Å
Dy ×6 at 0.6667 0.3333 0.9593
Al ×9 at 0.5000 0.5000 0.5000
Fe ×3 at 0.3333 0.6667 0.6667
Volume 114.0 Å³ per formula unit, formation energy -260 kJ/mol
Same arrangement of atoms: Li2Cu3Ge, Ce2FeAl3, Y2FeAl3, Tb2PtAl3

---

### DyFe2Al
Space group P-3m1 (No. 164), 24 atoms in the conventional cell
Cell: a = 5.277 Å, c = 16.400 Å
Dy ×2 at 0.3333 0.6667 0.7590
Dy ×2 at 0.3333 0.6667 0.9649
Dy ×2 at 0.6667 0.3333 0.4677
Al ×6 at 0.1649 0.8351 0.3658
Fe ×1 at 0.0000 0.0000 0.0000
Fe ×1 at 0.0000 0.0000 0.5000
Fe ×2 at 0.3333 0.6667 0.2389
Fe ×2 at 0.0000 0.0000 0.7617
Fe ×6 at 0.8336 0.1664 0.8761
Volume 65.9 Å³ per formula unit, formation energy -81 kJ/mol
Same arrangement of atoms: TbFe2Al, SmCo2Ga, LuNi2Ga

---

### DyFe5Al7
Space group Imm2 (No. 44), 26 atoms in the conventional cell
Cell: a = 5.009 Å, b = 8.650 Å, c = 8.641 Å
Dy ×2 at 0.5000 0.5000 0.5041
Al ×2 at 0.5000 0.5000 0.1595
Al ×2 at 0.5000 0.5000 0.8393
Al ×4 at 0.0000 0.3425 0.9923
Al ×2 at 0.0000 0.5000 0.2732
Al ×4 at 0.5000 0.7903 0.0044
Fe ×8 at 0.7516 0.2503 0.2488
Fe ×2 at 0.0000 0.5000 0.7352
Volume 187.2 Å³ per formula unit, formation energy -452 kJ/mol

---

### Dy2Fe12Al5
Space group P6_3/mmc (No. 194), 38 atoms in the conventional cell
Cell: a = 8.593 Å, c = 8.433 Å
Dy ×2 at 0.0000 0.0000 0.7500
Dy ×2 at 0.6667 0.3333 0.2500
Al ×4 at 0.6667 0.3333 0.8955
Al ×6 at 0.5000 0.0000 0.0000
Fe ×12 at 0.3526 0.0294 0.7500
Fe ×12 at 0.8363 0.6726 0.0166
Volume 269.6 Å³ per formula unit, formation energy -193 kJ/mol
Same arrangement of atoms: Dy2Mn12Ga5, Pr2Mn12Co5

---

### Dy2Fe15Al2
Space group P6_3/mmc (No. 194), 38 atoms in the conventional cell
Cell: a = 8.441 Å, c = 8.432 Å
Dy ×2 at 0.0000 0.0000 0.7500
Dy ×2 at 0.6667 0.3333 0.2500
Al ×4 at 0.6667 0.3333 0.9005
Fe ×6 at 0.5000 0.0000 0.0000
Fe ×12 at 0.3661 0.0360 0.7500
Fe ×12 at 0.8346 0.6692 0.0137
Volume 260.2 Å³ per formula unit, formation energy -85 kJ/mol
Same arrangement of atoms: Tm2Fe15Al2